RInO3, R = Pr, Nd, Sm, Eu and Dy, space group Pnma (No. 62) (calculated, ±0.03 eV per atom)

| compound | a (Å) | b (Å) | c (Å) | volume per formula unit (Å³) | R–O distance (Å) | energy of formation (eV per formula unit) |
| --- | --- | --- | --- | --- | --- | --- |
| PrInO3 | 5.906 | 8.102 | 5.628 | 67.3 | 2.33 | -14.24 |
| NdInO3 | 5.895 | 8.086 | 5.600 | 66.7 | 2.31 | -14.27 |
| SmInO3 | 5.869 | 8.060 | 5.556 | 65.7 | 2.28 | -14.25 |
| EuInO3 | 5.855 | 8.049 | 5.539 | 65.3 | 2.27 | -13.37 |
| DyInO3 | 5.801 | 8.062 | 5.471 | 64.0 | 2.23 | -14.44 |

Lowest-energy products of mixtures of solids, 0 K

In2O3 + 3 Eu -> EuIn2 + Eu2O3   -922 ± 15 kJ/mol
3 PBr5 + 5 Ho -> 3 P + 5 HoBr3   -3357 ± 40 kJ/mol
Ce2Te3 + Sn: no products of lower energy found

In2O3 + Fe: no products of lower energy found
HfBr4 + NdBr3: no products of lower energy found

Polymorphs of InPO4 (±0.9 kcal/mol)

1) Cmcm, 71.3 Å³ per formula unit, relative energy 0.0 kcal/mol
   In: 6 O at 2.07–2.20 Å
   P: 4 O at 1.51–1.56 Å
   O: 1 P at 1.51 Å, 1 In at 2.07 Å
   O: 1 P at 1.56 Å, 2 In at 2.20 Å
2) Pnma, 72.9 Å³ per formula unit, relative energy 1.1 kcal/mol
   In: 6 O at 2.05–2.26 Å
   P: 4 O at 1.51–1.56 Å
   O: 1 P at 1.51 Å, 1 In at 2.05 Å
   O: 1 P at 1.55 Å, 2 In at 2.26 Å
   O: 1 P at 1.56 Å, 2 In at 2.16 Å

Crystal structures (±0.05 eV per atom)

### In3P2O8
Space group I-43d (No. 220), 104 atoms in the conventional cell
Cell: a = 11.074 Å
In ×24 at 0.7500 0.4938 0.5000
P ×16 at 0.2953 0.7953 0.7047
O ×16 at 0.2136 0.7136 0.7864
O ×48 at 0.2878 0.8779 0.3681
Volume 169.7 Å³ per formula unit, formation energy -28.33 eV per formula unit

### Mg2Si
Space group Immm (No. 71), 24 atoms in the conventional cell
Cell: a = 4.147 Å, b = 8.638 Å, c = 13.172 Å
Mg ×8 at 0.0000 0.7915 0.3560
Mg ×4 at 0.0000 0.0000 0.1590
Mg ×2 at 0.5000 0.0000 0.0000
Mg ×2 at 0.0000 0.5000 0.0000
Si ×4 at 0.0000 0.7965 0.0000
Si ×4 at 0.5000 0.0000 0.2809
Volume 59.0 Å³ per formula unit, formation energy -0.13 eV per formula unit

### Rb5W18O54
Space group P-31m (No. 162), 154 atoms in the conventional cell
Cell: a = 7.393 Å, c = 45.337 Å
Rb ×1 at 0.0000 0.0000 0.5000
Rb ×2 at 0.0000 0.0000 0.1554
Rb ×2 at 0.0000 0.0000 0.2456
Rb ×2 at 0.0000 0.0000 0.3312
Rb ×2 at 0.0000 0.0000 0.4158
Rb ×1 at 0.0000 0.0000 0.0000
W ×6 at 0.0000 0.4704 0.9585
W ×6 at 0.0000 0.4742 0.1243
W ×6 at 0.0000 0.5187 0.2913
W ×6 at 0.0000 0.5229 0.4583
W ×6 at 0.0000 0.5216 0.6252
W ×6 at 0.0000 0.4779 0.7924
O ×6 at 0.0000 0.4994 0.9170
O ×6 at 0.0000 0.5082 0.2496
O ×6 at 0.0000 0.4997 0.5833
O ×12 at 0.2060 0.7842 0.9588
O ×12 at 0.2072 0.7853 0.1249
O ×12 at 0.2145 0.7932 0.2915
O ×12 at 0.2139 0.7940 0.4584
O ×12 at 0.2135 0.7934 0.6250
O ×12 at 0.2061 0.7850 0.7921
O ×3 at 0.5000 0.0000 0.0000
O ×3 at 0.5000 0.0000 0.5000
O ×6 at 0.4980 0.4980 0.1662
O ×6 at 0.4987 0.4987 0.3333
Volume 1072.9 Å³ per formula unit, formation energy -174.35 eV per formula unit

### TbMn2BiO6
Space group Fm-3m (No. 225), 40 atoms in the conventional cell
Cell: a = 8.343 Å
Tb ×4 at 0.5000 0.5000 0.5000
Mn ×8 at 0.7500 0.7500 0.2500
Bi ×4 at 0.0000 0.0000 0.0000
O ×24 at 0.5000 0.7573 0.5000
Volume 145.2 Å³ per formula unit, formation energy -14.94 eV per formula unit
Same arrangement of atoms: Na2AgFeF6, Na2AgScF6, RbK2BiCl6, Na2CuYF6

Crystal structures (±0.03 eV/atom)

InP3O12
Space group P6_3 (No. 173), 32 atoms in the conventional cell
Cell: a = 8.488 Å, c = 7.495 Å
In ×2 at 0.6667 0.3333 0.4803
P ×6 at 0.0433 0.6915 0.6637
O ×6 at 0.1731 0.7370 0.8166
O ×6 at 0.4119 0.1847 0.0089
O ×6 at 0.2134 0.1401 0.6691
O ×6 at 0.5030 0.3987 0.6421
Volume 233.8 Å³ per formula unit, formation energy -1.336 eV/atom

---

InPO4
Space group Cmcm (No. 63), 24 atoms in the conventional cell
Cell: a = 5.300 Å, b = 7.972 Å, c = 6.750 Å
In ×4 at 0.0000 0.0000 0.0000
P ×4 at 0.5000 0.8534 0.7500
O ×8 at 0.5000 0.2459 0.0598
O ×8 at 0.7397 0.0324 0.2500
Volume 71.3 Å³ per formula unit, formation energy -2.366 eV/atom

---

Pb2InP3O11
Space group P2_1/c (No. 14), 68 atoms in the conventional cell
Cell: a = 6.592 Å, b = 7.003 Å, c = 19.903 Å, β = 99.60 °
In ×4 at 0.0526 0.6322 0.8788
P ×4 at 0.1811 0.9716 0.7738
P ×4 at 0.4326 0.3590 0.0905
P ×4 at 0.1843 0.6960 0.0460
Pb ×4 at 0.3296 0.1257 0.9241
Pb ×4 at 0.6672 0.9769 0.7685
O ×4 at 0.3124 0.1484 0.7972
O ×4 at 0.0917 0.9037 0.8375
O ×4 at 0.3185 0.8225 0.7488
O ×4 at 0.9923 0.0194 0.7204
O ×4 at 0.6288 0.4581 0.1265
O ×4 at 0.4815 0.1875 0.0506
O ×4 at 0.3163 0.5064 0.0349
O ×4 at 0.2821 0.3194 0.1392
O ×4 at 0.9954 0.3662 0.9199
O ×4 at 0.6745 0.1687 0.9102
O ×4 at 0.1069 0.7684 0.9744
Volume 226.5 Å³ per formula unit, formation energy -2.245 eV/atom

---

PbInP2O8
Space group P2_1 (No. 4), 48 atoms in the conventional cell
Cell: a = 6.526 Å, b = 10.511 Å, c = 9.496 Å, β = 108.77 °
In ×2 at 0.4047 0.9278 0.0487
In ×2 at 0.0509 0.0361 0.4368
P ×2 at 0.0856 0.4565 0.9260
P ×2 at 0.4815 0.5762 0.6244
P ×2 at 0.0650 0.8267 0.7043
P ×2 at 0.3768 0.1438 0.7712
Pb ×2 at 0.1176 0.6733 0.2207
Pb ×2 at 0.4184 0.3565 0.2528
O ×2 at 0.0956 0.4153 0.2504
O ×2 at 0.4596 0.5517 0.2705
O ×2 at 0.0228 0.1948 0.3034
O ×2 at 0.4943 0.7672 0.1933
O ×2 at 0.0972 0.4429 0.7704
O ×2 at 0.5206 0.5712 0.7915
O ×2 at 0.0881 0.5870 0.9897
O ×2 at 0.6373 0.4946 0.5758
O ×2 at 0.1006 0.8735 0.0596
O ×2 at 0.4767 0.2222 0.4107
O ×2 at 0.1743 0.1528 0.6365
O ×2 at 0.2966 0.8346 0.8275
O ×2 at 0.1096 0.8703 0.5653
O ×2 at 0.3172 0.0919 0.9029
O ×2 at 0.2511 0.5505 0.5283
O ×2 at 0.3056 0.3825 0.0182
Volume 154.2 Å³ per formula unit, formation energy -2.125 eV/atom

---

RbInP2O8
Space group P2_1/c (No. 14), 48 atoms in the conventional cell
Cell: a = 9.678 Å, b = 8.400 Å, c = 9.643 Å, β = 117.21 °
Rb ×4 at 0.6736 0.6295 0.5943
In ×4 at 0.7593 0.3761 0.9950
P ×4 at 0.9922 0.3173 0.8297
P ×4 at 0.5954 0.4336 0.2403
O ×4 at 0.8655 0.4068 0.8470
O ×4 at 0.1458 0.4044 0.8984
O ×4 at 0.9480 0.2600 0.6637
O ×4 at 0.0142 0.3575 0.3969
O ×4 at 0.6482 0.3402 0.3899
O ×4 at 0.4273 0.4885 0.1851
O ×4 at 0.6245 0.3517 0.1175
O ×4 at 0.3383 0.3915 0.7219
Volume 174.3 Å³ per formula unit, formation energy -2.036 eV/atom

---

InSnPS2O12
Space group Cc (No. 9), 204 atoms in the conventional cell
Cell: a = 14.604 Å, b = 8.383 Å, c = 22.828 Å, β = 90.58 °
In ×4 at 0.0019 0.0024 0.3593
In ×4 at 0.1746 0.4973 0.6842
In ×4 at 0.3291 0.9877 0.0215
Sn ×4 at 0.0005 0.0084 0.6548
Sn ×4 at 0.1653 0.4970 0.9798
Sn ×4 at 0.3257 0.9859 0.3114
P ×4 at 0.3613 0.6473 0.2496
P ×4 at 0.1592 0.2181 0.5836
P ×4 at 0.1887 0.1535 0.9132
S ×4 at 0.4950 0.2029 0.2531
S ×4 at 0.1460 0.1406 0.2515
S ×4 at 0.0264 0.6618 0.5831
S ×4 at 0.3138 0.6462 0.5837
S ×4 at 0.3276 0.7094 0.9144
S ×4 at 0.4811 0.1341 0.9210
O ×4 at 0.0041 0.7890 0.3078
O ×4 at 0.4089 0.6138 0.3070
O ×4 at 0.1076 0.1219 0.3094
O ×4 at 0.4534 0.6946 0.7069
O ×4 at 0.1118 0.9864 0.7112
O ×4 at 0.4322 0.3494 0.6994
O ×4 at 0.2093 0.3187 0.6285
O ×4 at 0.0570 0.5457 0.6263
O ×4 at 0.2416 0.6639 0.6267
O ×4 at 0.1343 0.6812 0.0288
O ×4 at 0.2781 0.4268 0.0290
O ×4 at 0.0776 0.3542 0.0275
O ×4 at 0.3686 0.8012 0.9620
O ×4 at 0.2414 0.0517 0.9556
O ×4 at 0.4337 0.1171 0.9759
O ×4 at 0.3223 0.1968 0.3594
O ×4 at 0.4242 0.9114 0.3701
O ×4 at 0.2246 0.8769 0.3505
O ×4 at 0.3810 0.4339 0.4052
O ×4 at 0.0132 0.2031 0.4155
O ×4 at 0.0870 0.8808 0.4143
O ×4 at 0.0652 0.1626 0.6065
O ×4 at 0.0468 0.8271 0.6025
O ×4 at 0.3853 0.5341 0.6040
O ×4 at 0.0838 0.3551 0.7350
O ×4 at 0.1237 0.7033 0.7280
O ×4 at 0.2867 0.4743 0.7375
O ×4 at 0.2326 0.6639 0.9287
O ×4 at 0.2060 0.3319 0.9254
O ×4 at 0.0610 0.5243 0.9201
O ×4 at 0.2172 0.9245 0.0684
O ×4 at 0.3541 0.1987 0.0726
O ×4 at 0.4285 0.8560 0.0727
O ×4 at 0.4325 0.0663 0.2611
O ×4 at 0.3217 0.8173 0.2515
O ×4 at 0.2467 0.1216 0.2549
Volume 232.9 Å³ per formula unit, formation energy -1.863 eV/atom

Crystal structure

InP3O9
Space group Cc (No. 9), 52 atoms in the conventional cell
Cell: a = 13.521 Å, b = 6.562 Å, c = 9.633 Å, β = 127.63 °
In ×4 at 0.2483 0.7343 0.5016; neighbours 6 O at 2.10–2.13 Å
P ×4 at 0.1035 0.9171 0.6728; neighbours 4 O at 1.48–1.59 Å
P ×4 at 0.3930 0.3950 0.8302; neighbours 4 O at 1.48–1.58 Å
P ×4 at 0.9917 0.5709 0.7298; neighbours 4 O at 1.48–1.59 Å
O ×4 at 0.9153 0.6774 0.7847; neighbours 2 P at 1.58 Å
O ×4 at 0.9093 0.4149 0.5979; neighbours 1 P at 1.48 Å, 1 In at 2.13 Å
O ×4 at 0.0071 0.7415 0.6269; neighbours 2 P at 1.59 Å
O ×4 at 0.1459 0.9858 0.3400; neighbours 1 P at 1.48 Å, 1 In at 2.10 Å
O ×4 at 0.1148 0.4930 0.3920; neighbours 1 P at 1.49 Å, 1 In at 2.13 Å
O ×4 at 0.7845 0.1183 0.3321; neighbours 1 P at 1.48 Å, 1 In at 2.11 Å
O ×4 at 0.8851 0.9519 0.2105; neighbours 1 P at 1.48 Å, 1 In at 2.10 Å
O ×4 at 0.7011 0.6629 0.1619; neighbours 1 P at 1.48 Å, 1 In at 2.11 Å
O ×4 at 0.5191 0.4246 0.0209; neighbours 2 P at 1.58 Å
Volume 169.2 Å³ per formula unit, formation energy -2.387 eV/atom

Polymorphs of InP (±0.3 kcal/mol)

a) F-43m, 50.2 Å³ per formula unit, relative energy 0.0 kcal/mol
   In: 4 P at 2.54 Å
   P: 4 In at 2.54 Å
b) P6_3mc, 50.3 Å³ per formula unit, relative energy 0.2 kcal/mol
   In: 4 P at 2.54 Å
   P: 4 In at 2.54 Å
c) Fm-3m, 40.6 Å³ per formula unit, relative energy 12.3 kcal/mol
   In: 6 P at 2.73 Å
   P: 6 In at 2.73 Å